Crystal structures (calculated, ±1.2 kcal/mol per atom)

CaAlSi
Space group P6_3/mmc (No. 194), 18 atoms in the conventional cell
Cell: a = 4.175 Å, c = 26.288 Å
Ca ×4; neighbours 6 Al at 3.15–3.24 Å, 6 Si at 3.24–3.38 Å, 7 Ca at 4.18–4.32 Å
Ca ×2; neighbours 6 Si at 3.16 Å, 6 Al at 3.39 Å, 6 Ca at 4.18 Å
Al ×4; neighbours 3 Si at 2.43 Å, 6 Ca at 3.15–3.39 Å
Al ×2; neighbours 3 Si at 2.41 Å, 6 Ca at 3.24 Å
Si ×4; neighbours 3 Al at 2.43 Å, 6 Ca at 3.16–3.38 Å
Si ×2; neighbours 3 Al at 2.41 Å, 6 Ca at 3.24 Å
Volume 66.1 Å³ per formula unit, formation energy -27 kcal/mol

---

CaAlSi
Space group P-6m2 (No. 187), 3 atoms in the conventional cell
Cell: a = 4.177 Å, c = 4.378 Å
Ca ×1; neighbours 6 Al at 3.26 Å, 6 Si at 3.26 Å, 8 Ca at 4.18–4.38 Å
Al ×1; neighbours 3 Si at 2.41 Å, 6 Ca at 3.26 Å
Si ×1; neighbours 3 Al at 2.41 Å, 6 Ca at 3.26 Å
Volume 66.2 Å³ per formula unit, formation energy -27 kcal/mol
Same arrangement of atoms: GdZnGe, EuAlSi, LaCuGe, SrGaGe

---

CaSmAl4
Space group F-43m (No. 216), 24 atoms in the conventional cell
Cell: a = 7.948 Å
Ca ×4; neighbours 12 Al at 3.30 Å, 4 Sm at 3.44 Å
Sm ×4; neighbours 12 Al at 3.29 Å, 4 Ca at 3.44 Å
Al ×16; neighbours 6 Al at 2.80–2.82 Å, 3 Sm at 3.29 Å, 3 Ca at 3.30 Å
Volume 125.5 Å³ per formula unit, formation energy -59 kcal/mol
Same arrangement of atoms: LaUAl4, MgBe4Cu, LuNi4Au, PrYAl4

---

CaAl6Te10
Space group P1 (No. 1), 34 atoms in the conventional cell
Cell: a = 10.006 Å, b = 10.686 Å, c = 10.765 Å, α = 90.71 °, β = 91.20 °, γ = 92.50 °
Ca ×1; neighbours 7 Te at 3.15–3.45 Å, 1 Al at 3.46 Å
Ca ×1; neighbours 6 Te at 3.08–3.34 Å, 1 Al at 3.70 Å
Al ×1; neighbours 4 Te at 2.52–2.87 Å
Al ×1; neighbours 4 Te at 2.58–2.67 Å
Al ×1; neighbours 4 Te at 2.54–2.69 Å
Al ×1; neighbours 4 Te at 2.58–2.71 Å
Al ×1; neighbours 3 Te at 2.57–2.65 Å, 1 Al at 2.67 Å
Al ×1; neighbours 4 Te at 2.61–2.68 Å
Al ×1; neighbours 1 Al at 2.52 Å, 3 Te at 2.64–2.68 Å
Al ×1; neighbours 1 Al at 2.52 Å, 3 Te at 2.60–2.81 Å, 1 Ca at 3.46 Å
Al ×1; neighbours 5 Te at 2.59–3.24 Å, 1 Ca at 3.70 Å
Al ×1; neighbours 2 Te at 2.59–2.79 Å, 1 Al at 2.67 Å
Al ×1; neighbours 4 Te at 2.62–2.64 Å
Al ×1; neighbours 4 Te at 2.60–2.65 Å
Te ×1; neighbours 1 Al at 2.65 Å, 2 Te at 2.84–3.25 Å, 1 Ca at 3.25 Å
Te ×1; neighbours 4 Al at 2.62–3.24 Å
Te ×1; neighbours 2 Al at 2.60 Å, 1 Te at 3.25 Å
Te ×1; neighbours 3 Al at 2.63–2.68 Å
Te ×1; neighbours 2 Al at 2.59 Å
Te ×1; neighbours 2 Te at 2.77–2.84 Å
Te ×1; neighbours 2 Al at 2.52–2.58 Å
Te ×1; neighbours 2 Al at 2.62–2.87 Å, 1 Te at 2.77 Å, 1 Ca at 3.23 Å
Te ×1; neighbours 2 Al at 2.57–2.63 Å, 1 Ca at 3.18 Å
Te ×1; neighbours 2 Al at 2.63 Å, 1 Ca at 3.35 Å
Te ×1; neighbours 2 Al at 2.57–2.60 Å, 1 Ca at 3.22 Å
Te ×1; neighbours 2 Al at 2.54–2.65 Å, 1 Ca at 3.17 Å
Te ×1; neighbours 2 Al at 2.58–2.68 Å, 1 Ca at 3.29 Å
Te ×1; neighbours 2 Al at 2.56–2.63 Å, 1 Ca at 3.34 Å
Te ×1; neighbours 2 Al at 2.62–2.70 Å, 2 Ca at 3.15–3.31 Å
Te ×1; neighbours 2 Al at 2.59–2.62 Å, 2 Ca at 3.08–3.15 Å
Te ×1; neighbours 3 Al at 2.58–2.66 Å
Te ×1; neighbours 3 Al at 2.64–2.81 Å, 1 Ca at 3.45 Å
Te ×1; neighbours 3 Al at 2.64–2.79 Å
Te ×1; neighbours 3 Al at 2.64–2.71 Å
Volume 574.8 Å³ per formula unit, formation energy -201 kcal/mol

---

Ca2AlTl
Space group Amm2 (No. 38), 8 atoms in the conventional cell
Cell: a = 4.651 Å, b = 4.094 Å, c = 11.816 Å
Ca ×2; neighbours 4 Tl at 3.23 Å, 3 Al at 3.29–3.32 Å, 8 Ca at 3.91–4.22 Å
Ca ×2; neighbours 4 Al at 3.23 Å, 3 Tl at 3.29–3.32 Å, 8 Ca at 3.91–4.22 Å
Al ×2; neighbours 2 Tl at 2.89 Å, 7 Ca at 3.23–3.32 Å
Tl ×2; neighbours 2 Al at 2.89 Å, 7 Ca at 3.23–3.32 Å
Volume 112.5 Å³ per formula unit, formation energy -33 kcal/mol

---

Ca6W4Al43
Space group P6_3/mcm (No. 193), 106 atoms in the conventional cell
Cell: a = 11.026 Å, c = 17.760 Å
Ca ×12; neighbours 15 Al at 3.09–3.41 Å, 1 Ca at 3.46 Å, 1 W at 3.51 Å
Al ×24; neighbours 1 W at 2.73 Å, 7 Al at 2.74–2.98 Å, 2 Ca at 3.09–3.34 Å
Al ×12; neighbours 9 Al at 2.75–3.01 Å, 1 W at 2.84 Å, 2 Ca at 3.27–3.30 Å
Al ×12; neighbours 2 W at 2.69 Å, 7 Al at 2.75–2.94 Å, 1 Ca at 3.41 Å
Al ×12; neighbours 1 W at 2.69 Å, 7 Al at 2.76–2.84 Å, 2 Ca at 3.10 Å
Al ×12; neighbours 6 Al at 2.75–2.87 Å, 4 Ca at 3.09–3.41 Å
Al ×8; neighbours 9 Al at 2.74–2.84 Å, 3 Ca at 3.25 Å
Al ×6; neighbours 2 W at 2.57 Å, 10 Al at 2.81–2.94 Å
W ×6; neighbours 10 Al at 2.57–2.73 Å, 2 Ca at 3.51 Å
W ×2; neighbours 12 Al at 2.69–2.84 Å
Volume 934.9 Å³ per formula unit, formation energy -240 kcal/mol
Same arrangement of atoms: Er6W4Al43, Y6W4Al43, Tb6Mo4Al43, Sm6Mo4Al43

---

CaYbAl4
Space group F-43m (No. 216), 24 atoms in the conventional cell
Cell: a = 7.942 Å
Ca ×4; neighbours 12 Al at 3.29 Å, 4 Yb at 3.44 Å
Yb ×4; neighbours 12 Al at 3.29 Å, 4 Ca at 3.44 Å
Al ×16; neighbours 6 Al at 2.80 Å, 3 Yb at 3.29 Å, 3 Ca at 3.29 Å
Volume 125.2 Å³ per formula unit, formation energy -49 kcal/mol
Same arrangement of atoms: TbHoAl4, SmYFe4, SmPt4In, LaCeRh4

---

Ca4Zn43Al
Space group C222 (No. 21), 96 atoms in the conventional cell
Cell: a = 6.807 Å, b = 15.032 Å, c = 15.041 Å
Ca ×4; neighbours 22 Zn at 3.27–3.69 Å
Ca ×2; neighbours 20 Zn at 3.27–3.70 Å, 2 Al at 3.40 Å
Ca ×2; neighbours 22 Zn at 3.27–3.68 Å
Al ×2; neighbours 12 Zn at 2.81–2.88 Å, 2 Ca at 3.40 Å
Zn ×8; neighbours 10 Zn at 2.58–2.96 Å, 2 Ca at 3.27–3.41 Å
Zn ×8; neighbours 10 Zn at 2.59–2.96 Å, 2 Ca at 3.28–3.40 Å
Zn ×8; neighbours 10 Zn at 2.58–2.98 Å, 2 Ca at 3.27–3.40 Å
Zn ×8; neighbours 10 Zn at 2.59–2.96 Å, 2 Ca at 3.28–3.41 Å
Zn ×8; neighbours 9 Zn at 2.60–2.95 Å, 1 Al at 2.87 Å, 2 Ca at 3.27–3.41 Å
Zn ×8; neighbours 10 Zn at 2.58–2.96 Å, 2 Ca at 3.27–3.40 Å
Zn ×8; neighbours 10 Zn at 2.58–2.96 Å, 2 Ca at 3.27–3.41 Å
Zn ×8; neighbours 9 Zn at 2.60–2.96 Å, 1 Al at 2.88 Å, 2 Ca at 3.28–3.41 Å
Zn ×8; neighbours 9 Zn at 2.58–2.77 Å, 1 Al at 2.81 Å, 2 Ca at 3.67–3.70 Å
Zn ×8; neighbours 10 Zn at 2.58–2.79 Å, 2 Ca at 3.68 Å
Zn ×2; neighbours 12 Zn at 2.79–2.87 Å, 2 Ca at 3.40 Å
Zn ×4; neighbours 12 Zn at 2.77–2.88 Å, 2 Ca at 3.40 Å
Volume 769.6 Å³ per formula unit, formation energy -168 kcal/mol